Crystal structures (calculated, ±0.05 eV per atom)

Li4Co3Fe3W2O16
Space group P1 (No. 1), 28 atoms in the conventional cell
Cell: a = 5.864 Å, b = 5.866 Å, c = 9.628 Å, α = 89.89 °, β = 89.77 °, γ = 60.42 °
Li ×1 at 0.3307 0.3342 0.9073; neighbours 4 O at 1.95–1.97 Å
Li ×1 at 0.0041 0.9956 0.9869; neighbours 4 O at 1.81–2.01 Å
Li ×1 at 0.0056 0.9989 0.4847; neighbours 4 O at 1.82–2.03 Å
Li ×1 at 0.6650 0.6685 0.4081; neighbours 4 O at 1.93–1.97 Å
Fe ×1 at 0.1710 0.6539 0.2221; neighbours 6 O at 1.92–2.19 Å
Fe ×1 at 0.3475 0.8250 0.7207; neighbours 6 O at 1.91–2.20 Å
Fe ×1 at 0.8321 0.8223 0.7202; neighbours 6 O at 1.91–2.21 Å
Co ×1 at 0.1779 0.1706 0.2193; neighbours 6 O at 1.87–2.24 Å
Co ×1 at 0.6534 0.1698 0.2129; neighbours 6 O at 1.96–2.16 Å
Co ×1 at 0.8289 0.3444 0.7128; neighbours 6 O at 1.96–2.16 Å
W ×1 at 0.3412 0.3272 0.4918; neighbours 6 O at 1.84–2.07 Å
W ×1 at 0.6707 0.6582 0.9922; neighbours 6 O at 1.82–2.09 Å
O ×1 at 0.1764 0.1724 0.5853; neighbours 1 W at 1.85 Å, 1 Li at 2.00 Å, 1 Co at 2.15 Å, 1 Fe at 2.20 Å
O ×1 at 0.4747 0.0418 0.3544; neighbours 1 W at 1.97 Å, 1 Li at 1.97 Å, 2 Co at 2.00–2.07 Å
O ×1 at 0.3184 0.3356 0.1095; neighbours 2 Co at 1.87–1.98 Å, 1 Li at 1.95 Å, 1 Fe at 1.95 Å
O ×1 at 0.0048 0.0032 0.2955; neighbours 1 Li at 1.82 Å, 2 Co at 1.87–1.96 Å, 1 Fe at 1.92 Å
O ×1 at 0.0030 0.9963 0.7985; neighbours 1 Li at 1.81 Å, 2 Fe at 1.91 Å, 1 Co at 1.96 Å
O ×1 at 0.6566 0.1701 0.5835; neighbours 1 W at 1.84 Å, 1 Li at 2.02 Å, 1 Co at 2.16 Å, 1 Fe at 2.21 Å
O ×1 at 0.0359 0.4850 0.3510; neighbours 1 Li at 1.97 Å, 1 Fe at 1.98 Å, 1 Co at 2.05 Å, 1 W at 2.07 Å
O ×1 at 0.4717 0.4887 0.3510; neighbours 1 Li at 1.97 Å, 1 Fe at 1.98 Å, 1 W at 2.01 Å, 1 Co at 2.11 Å
O ×1 at 0.8264 0.3433 0.0812; neighbours 1 W at 1.82 Å, 1 Li at 1.99 Å, 2 Co at 2.16–2.24 Å
O ×1 at 0.1742 0.6520 0.5882; neighbours 1 W at 1.90 Å, 1 Li at 2.03 Å, 2 Fe at 2.15–2.17 Å
O ×1 at 0.5118 0.5279 0.8516; neighbours 1 Li at 1.97 Å, 1 Fe at 1.97 Å, 1 W at 2.00 Å, 1 Co at 2.10 Å
O ×1 at 0.9597 0.5281 0.8515; neighbours 1 Fe at 1.96 Å, 1 Li at 1.97 Å, 1 W at 2.00 Å, 1 Co at 2.09 Å
O ×1 at 0.6607 0.6795 0.6082; neighbours 2 Fe at 1.93 Å, 1 Li at 1.93 Å, 1 Co at 1.98 Å
O ×1 at 0.3499 0.8211 0.0862; neighbours 1 W at 1.87 Å, 1 Li at 2.01 Å, 1 Fe at 2.18 Å, 1 Co at 2.20 Å
O ×1 at 0.5195 0.9642 0.8477; neighbours 1 Li at 1.97 Å, 2 Fe at 2.00 Å, 1 W at 2.09 Å
O ×1 at 0.8279 0.8219 0.0858; neighbours 1 W at 1.86 Å, 1 Li at 2.01 Å, 1 Co at 2.16 Å, 1 Fe at 2.19 Å
Volume 288.0 Å³ per formula unit, formation energy -52.88 eV per formula unit

---

ZrFe4Al
Space group F-43m (No. 216), 24 atoms in the conventional cell
Cell: a = 6.863 Å
Zr ×4 at 0.2500 0.7500 0.2500; neighbours 12 Fe at 2.85 Å, 4 Al at 2.97 Å
Al ×4 at 0.0000 0.5000 0.0000; neighbours 12 Fe at 2.84 Å, 4 Zr at 2.97 Å
Fe ×16 at 0.1258 0.1258 0.1258; neighbours 6 Fe at 2.41–2.44 Å, 3 Al at 2.84 Å, 3 Zr at 2.85 Å
Volume 80.8 Å³ per formula unit, formation energy -1.46 eV per formula unit

---

AlAuO3
Space group Pm-3m (No. 221), 5 atoms in the conventional cell
Cell: a = 3.703 Å
Al ×1 at 0.5000 0.5000 0.5000; neighbours 6 O at 1.85 Å
Au ×1 at 0.0000 0.0000 0.0000
O ×3 at 0.5000 0.5000 0.0000; neighbours 2 Al at 1.85 Å
Volume 50.8 Å³ per formula unit, formation energy -5.43 eV per formula unit

---

NaLuCl4
Space group Pbcn (No. 60), 24 atoms in the conventional cell
Cell: a = 6.119 Å, b = 15.764 Å, c = 6.538 Å
Na ×4 at 0.0000 0.1811 0.7500; neighbours 6 Cl at 2.76–2.86 Å
Lu ×4 at 0.0000 0.4272 0.7500; neighbours 6 Cl at 2.50–2.67 Å
Cl ×8 at 0.2574 0.1834 0.0973; neighbours 1 Lu at 2.50 Å, 2 Na at 2.76–2.79 Å
Cl ×8 at 0.7642 0.5498 0.9236; neighbours 2 Lu at 2.60–2.67 Å, 1 Na at 2.86 Å
Volume 157.7 Å³ per formula unit, formation energy -14.65 eV per formula unit

---

Ti2RuCo
Space group P4/mmm (No. 123), 4 atoms in the conventional cell
Cell: a = 3.041 Å, c = 5.986 Å
Ti ×2 at 0.5000 0.5000 0.2450; neighbours 4 Co at 2.60 Å, 4 Ru at 2.64 Å, 6 Ti at 2.93–3.05 Å
Co ×1 at 0.0000 0.0000 0.0000; neighbours 8 Ti at 2.60 Å, 2 Ru at 2.99 Å, 4 Co at 3.04 Å
Ru ×1 at 0.0000 0.0000 0.5000; neighbours 8 Ti at 2.64 Å, 2 Co at 2.99 Å, 4 Ru at 3.04 Å
Volume 55.3 Å³ per formula unit, formation energy -2.24 eV per formula unit

---

Mg14NbMn
Space group Amm2 (No. 38), 32 atoms in the conventional cell
Cell: a = 10.061 Å, b = 6.219 Å, c = 10.964 Å
Mg ×2 at 0.0000 0.5000 0.6660; neighbours 12 Mg at 3.11–3.19 Å
Mg ×2 at 0.0000 0.0000 0.6666; neighbours 12 Mg at 3.11–3.16 Å
Mg ×4 at 0.5000 0.7481 0.4188; neighbours 8 Mg at 3.02–3.13 Å, 2 Nb at 3.12–3.18 Å, 2 Mn at 3.12–3.18 Å
Mg ×4 at 0.0000 0.7502 0.4174; neighbours 12 Mg at 3.11–3.21 Å
Mg ×8 at 0.2607 0.7539 0.5855; neighbours 1 Nb at 3.00 Å, 1 Mn at 3.01 Å, 10 Mg at 3.02–3.23 Å
Mg ×4 at 0.2564 0.0000 0.3285; neighbours 1 Mn at 3.03 Å, 11 Mg at 3.07–3.21 Å
Mg ×4 at 0.2553 0.5000 0.3284; neighbours 1 Nb at 3.00 Å, 11 Mg at 3.07–3.23 Å
Mn ×2 at 0.5000 0.5000 0.6662; neighbours 10 Mg at 3.01–3.18 Å, 2 Nb at 3.11 Å
Nb ×2 at 0.5000 0.0000 0.6716; neighbours 10 Mg at 3.00–3.18 Å, 2 Mn at 3.11 Å
Volume 343.0 Å³ per formula unit, formation energy 1.54 eV per formula unit

---

Li4Y3ZrO8
Space group C2 (No. 5), 32 atoms in the conventional cell
Cell: a = 6.238 Å, b = 9.788 Å, c = 6.239 Å, β = 92.63 °
Li ×2 at 0.5000 0.0376 0.5000; neighbours 5 O at 2.15–2.26 Å
Li ×4 at 0.7580 0.2140 0.7503; neighbours 5 O at 2.13–2.29 Å
Li ×2 at 0.5000 0.5367 0.0000; neighbours 5 O at 2.19–2.26 Å
Y ×4 at 0.7528 0.7600 0.7451; neighbours 6 O at 2.18–2.35 Å
Y ×2 at 0.5000 0.9955 0.0000; neighbours 6 O at 2.22–2.30 Å
Zr ×2 at 0.5000 0.4916 0.5000; neighbours 6 O at 2.10–2.30 Å
O ×4 at 0.2412 0.0205 0.7409; neighbours 1 Zr at 2.10 Å, 2 Y at 2.25–2.35 Å, 2 Li at 2.26 Å
O ×4 at 0.7503 0.9963 0.7486; neighbours 3 Li at 2.13–2.20 Å, 1 Zr at 2.25 Å, 2 Y at 2.26–2.31 Å
O ×2 at 0.5000 0.2570 0.5000; neighbours 3 Li at 2.15–2.23 Å, 2 Y at 2.22 Å, 1 Zr at 2.30 Å
O ×2 at 0.5000 0.7180 0.5000; neighbours 2 Y at 2.18 Å, 1 Zr at 2.22 Å, 2 Li at 2.22 Å
O ×2 at 0.5000 0.7600 0.0000; neighbours 3 Li at 2.17–2.19 Å, 3 Y at 2.29 Å
O ×2 at 0.5000 0.2220 0.0000; neighbours 3 Y at 2.20–2.22 Å, 2 Li at 2.29 Å
Volume 190.3 Å³ per formula unit, formation energy -49.92 eV per formula unit

---

LaAlO3
Space group P2_1/c (No. 14), 60 atoms in the conventional cell
Cell: a = 7.277 Å, b = 7.854 Å, c = 16.063 Å, β = 97.12 °
La ×4 at 0.2311 0.1270 0.4017; neighbours 6 O at 2.34–2.58 Å
La ×4 at 0.2369 0.6280 0.4073; neighbours 7 O at 2.40–3.18 Å
La ×4 at 0.5303 0.3743 0.2574; neighbours 7 O at 2.38–2.56 Å
Al ×4 at 0.7359 0.5940 0.4062; neighbours 4 O at 1.74–1.77 Å
Al ×4 at 0.7313 0.1515 0.4059; neighbours 4 O at 1.73–1.77 Å
Al ×4 at 0.9435 0.8729 0.2974; neighbours 4 O at 1.76–1.78 Å
O ×4 at 0.2737 0.8855 0.4882; neighbours 1 Al at 1.73 Å, 2 La at 2.35–2.40 Å
O ×4 at 0.2607 0.3691 0.4871; neighbours 1 Al at 1.74 Å, 2 La at 2.34–2.40 Å
O ×4 at 0.7458 0.3729 0.3940; neighbours 2 Al at 1.75 Å, 2 La at 2.53–3.18 Å
O ×4 at 0.5218 0.6442 0.3460; neighbours 1 Al at 1.77 Å, 3 La at 2.41–2.56 Å
O ×4 at 0.9145 0.6908 0.3602; neighbours 2 Al at 1.75–1.78 Å, 1 La at 2.43 Å
O ×4 at 0.5194 0.1060 0.3428; neighbours 1 Al at 1.77 Å, 3 La at 2.41–2.52 Å
O ×4 at 0.9095 0.0529 0.3603; neighbours 2 Al at 1.75–1.77 Å, 1 La at 2.42 Å
O ×4 at 0.1870 0.8724 0.3031; neighbours 1 Al at 1.76 Å, 3 La at 2.38–2.55 Å
O ×4 at 0.2097 0.3754 0.2962; neighbours 1 Al at 1.76 Å, 3 La at 2.49–2.66 Å
Volume 75.9 Å³ per formula unit, formation energy -18.07 eV per formula unit